## Relaxed crystal structures (calculated, ±0.03 eV per atom)

NdSbO4
Space group P2_1/c (No. 14), 24 atoms in the conventional cell
Cell: a = 7.609 Å, b = 5.468 Å, c = 7.606 Å, β = 100.31 °
Nd ×4 at 0.3495 0.7279 0.6009
Sb ×4 at 0.1635 0.2319 0.8017
O ×4 at 0.3803 0.0222 0.8277
O ×4 at 0.1671 0.3590 0.5551
O ×4 at 0.3291 0.0016 0.3698
O ×4 at 0.9398 0.0881 0.2982
Volume 77.8 Å³ per formula unit, formation energy -15.96 eV per formula unit

ZnNd2Sb2O
Space group P4/mmm (No. 123), 6 atoms in the conventional cell
Cell: a = 3.352 Å, c = 15.605 Å
Nd ×2 at 0.5000 0.5000 0.6316
Zn ×1 at 0.5000 0.5000 0.0000
Sb ×2 at 0.5000 0.5000 0.1617
O ×1 at 0.5000 0.5000 0.5000
Volume 175.4 Å³ per formula unit, formation energy -2.95 eV per formula unit